## Relaxed crystal structures (computed, from a machine-learned potential, ±1.2 kcal/mol per atom)

### Tm2Ni21B6
Space group Fm-3m (No. 225), 116 atoms in the conventional cell
Cell: a = 10.600 Å
Tm ×8 at 0.7500 0.7500 0.7500
Ni ×32 at 0.8875 0.1125 0.1125
Ni ×48 at 0.1686 0.3314 0.0000
Ni ×4 at 0.0000 0.5000 0.0000
B ×24 at 0.0000 0.0000 0.2298
Volume 297.8 Å³ per formula unit, formation energy −226 kcal/mol

### Zr6Cu7Zn16
Space group Fm-3m (No. 225), 116 atoms in the conventional cell
Cell: a = 12.054 Å
Zr ×24 at 0.0000 0.0000 0.1922
Zn ×32 at 0.6193 0.6193 0.3807
Zn ×32 at 0.8324 0.8324 0.1676
Cu ×4 at 0.0000 0.0000 0.5000
Cu ×24 at 0.2500 0.7500 0.0000
Volume 437.8 Å³ per formula unit, formation energy −164 kcal/mol

### Nb2WOs
Space group Fm-3m (No. 225), 16 atoms in the conventional cell
Cell: a = 6.375 Å
Nb ×8 at 0.7500 0.7500 0.2500
Os ×4 at 0.0000 0.0000 0.0000
W ×4 at 0.0000 0.0000 0.5000
Volume 64.8 Å³ per formula unit, formation energy −18 kcal/mol

### Na9Zn5Ta7P18O72
Space group P1 (No. 1), 111 atoms in the conventional cell
Cell: a = 8.674 Å, b = 8.678 Å, c = 21.931 Å, α = 89.59 °, β = 89.81 °, γ = 60.08 °
Na: neighbours 6 to 8 O at 2.27–2.98 Å
Ta: neighbours 6 O at 1.89–2.08 Å
Zn: neighbours 6 O at 1.93–2.16 Å
P: neighbours 4 O at 1.47–1.61 Å
O: neighbours 1 P at 1.47–1.61 Å, 0 to 1 Zn at 1.93–2.16 Å, 0 to 2 Na at 2.27–2.98 Å, 0 to 1 Ta at 1.89–2.08 Å
Volume 1430.8 Å³ per formula unit, formation energy −6666 kcal/mol

### CrHfO4
Space group Pna2_1 (No. 33), 24 atoms in the conventional cell
Cell: a = 4.830 Å, b = 11.530 Å, c = 4.681 Å
Hf ×4 at 0.2725 0.4146 0.5008
Cr ×4 at 0.2263 0.6783 0.5060
O ×4 at 0.4053 0.5602 0.2765
O ×4 at 0.4446 0.3017 0.2258
O ×4 at 0.9293 0.6998 0.2710
O ×4 at 0.9138 0.4359 0.2199
Volume 65.2 Å³ per formula unit, formation energy −400 kcal/mol

### GaAs3
Space group Fm-3m (No. 225), 16 atoms in the conventional cell
Cell: a = 6.642 Å
Ga ×4 at 0.5000 0.5000 0.5000
As ×8 at 0.2500 0.2500 0.7500
As ×4 at 0.5000 0.5000 0.0000
Volume 73.2 Å³ per formula unit, formation energy 33 kcal/mol

### La7Ir3
Space group P6_3mc (No. 186), 20 atoms in the conventional cell
Cell: a = 10.218 Å, c = 6.459 Å
La ×2 at 0.3333 0.6667 0.4710
La ×6 at 0.1260 0.2520 0.2451
La ×6 at 0.5391 0.0782 0.4401
Ir ×6 at 0.8117 0.6235 0.1915
Volume 292.0 Å³ per formula unit, formation energy −105 kcal/mol

### MgNd2Ge2
Space group P4/mbm (No. 127), 10 atoms in the conventional cell
Cell: a = 7.391 Å, c = 4.346 Å
Nd ×4 at 0.1776 0.6776 0.5000
Mg ×2 at 0.0000 0.0000 0.0000
Ge ×4 at 0.3785 0.8785 0.0000
Volume 118.7 Å³ per formula unit, formation energy −100 kcal/mol